# Relaxed crystal structures (computed, machine-learned potential, ±0.05 eV per atom)

Ag3InP2O8
Space group C2/m (No. 12), 28 atoms in the conventional cell
Cell: a = 8.712 Å, b = 5.507 Å, c = 7.188 Å, β = 93.06 °
In ×2 at 0.0000 0.0000 0.0000; neighbours 6 O at 2.13 Å
Ag ×4 at 0.1776 0.5000 0.6902; neighbours 4 O at 2.28–2.60 Å
Ag ×2 at 0.0000 0.0000 0.5000; neighbours 6 O at 2.23–2.66 Å
P ×4 at 0.8416 0.5000 0.7909; neighbours 4 O at 1.52–1.55 Å
O ×4 at 0.2550 0.5000 0.3921; neighbours 1 P at 1.52 Å, 2 Ag at 2.23–2.28 Å
O ×4 at 0.7402 0.5000 0.9574; neighbours 1 P at 1.53 Å, 1 In at 2.13 Å, 1 Ag at 2.60 Å
O ×8 at 0.0515 0.7261 0.2051; neighbours 1 P at 1.55 Å, 1 In at 2.14 Å, 2 Ag at 2.50–2.66 Å
Volume 172.2 Å³ per formula unit, formation energy -24.74 eV per formula unit

Mg2Er2Ru
Space group I4/mmm (No. 139), 10 atoms in the conventional cell
Cell: a = 3.355 Å, c = 20.313 Å
Er ×4 at 0.0000 0.0000 0.5803; neighbours 4 Ru at 2.88 Å, 9 Er at 3.26–4.68 Å, 4 Mg at 3.41 Å
Mg ×4 at 0.0000 0.0000 0.7992; neighbours 8 Mg at 3.10–3.36 Å, 4 Er at 3.41 Å
Ru ×2 at 0.0000 0.0000 0.0000; neighbours 8 Er at 2.88 Å, 4 Ru at 3.36 Å
Volume 114.3 Å³ per formula unit, formation energy -1.41 eV per formula unit